## Polymorphs of ZnGa3N3O (calculated, ±1.2 kcal/mol)

a) P1, 92.5 Å³ per formula unit, relative energy 11.6 kcal/mol; a = 6.416 Å, b = 6.420 Å, c = 10.365 Å, α = 90.0 °, β = 90.0 °, γ = 60.0 °
   Zn: 1 to 3 N at 1.91–1.98 Å, 1 to 3 O at 1.94–2.23 Å
   Ga: 2 to 4 N at 1.86–2.00 Å, 0 to 2 O at 1.86–1.99 Å
   N: 2 to 4 Ga at 1.86–2.00 Å, 0 to 2 Zn at 1.91–1.98 Å
   O: 1 to 3 Ga at 1.86–1.99 Å, 1 to 3 Zn at 1.94–2.23 Å
b) Cm, 92.1 Å³ per formula unit, relative energy 5.7 kcal/mol; a = 11.088 Å, b = 6.389 Å, c = 10.398 Å, β = 90.2 °
   Zn: 1 to 3 N at 1.93–2.00 Å, 1 to 3 O at 1.97–2.19 Å
   Ga: 0 to 2 O at 1.88–2.01 Å, 2 to 4 N at 1.88–2.00 Å
   N: 2 to 4 Ga at 1.88–2.00 Å, 0 to 2 Zn at 1.93–2.00 Å
   O: 1 to 3 Ga at 1.88–2.01 Å, 1 to 3 Zn at 1.97–2.19 Å
c) Cc, 91.7 Å³ per formula unit, relative energy 0.0 kcal/mol; a = 6.380 Å, b = 11.069 Å, c = 10.383 Å, β = 90.0 °
   Zn: 2 N at 1.97 Å, 2 O at 2.03–2.07 Å
   Ga: 3 to 4 N at 1.91–1.96 Å, 0 to 1 O at 1.94 Å
   N: 3 to 4 Ga at 1.91–1.96 Å, 0 to 1 Zn at 1.97 Å
   O: 2 Ga at 1.94 Å, 2 Zn at 2.03–2.07 Å